Relaxed crystal structure (calculated, machine-learned potential, ±5 kJ/mol per atom)

LaZn13
Space group Fm-3c (No. 226), 112 atoms in the conventional cell
Cell: a = 12.144 Å
La ×8 at 0.2500 0.2500 0.7500; neighbours 24 Zn at 3.52 Å
Zn ×8 at 0.5000 0.5000 0.0000; neighbours 12 Zn at 2.62 Å
Zn ×96 at 0.8790 0.0000 0.1791; neighbours 10 Zn at 2.53–2.94 Å, 2 La at 3.52 Å
Volume 223.9 Å³ per formula unit, formation energy -288 kJ/mol


Relaxed crystal structures (±1.2 kcal/mol per atom)

NaSc2Al2PS5O24
Space group P1 (No. 1), 105 atoms in the conventional cell
Cell: a = 8.222 Å, b = 8.229 Å, c = 22.247 Å, α = 89.65 °, β = 89.86 °, γ = 60.22 °
Na: neighbours 6 to 7 O at 2.34–2.95 Å
Sc: neighbours 6 O at 1.94–2.15 Å
Al: neighbours 6 O at 1.77–1.97 Å
P: neighbours 4 O at 1.51–1.54 Å
S: neighbours 4 O at 1.45–1.48 Å
O: neighbours 0 to 1 S at 1.45–1.48 Å, 0 to 1 Al at 1.77–1.97 Å, 0 to 1 P at 1.51–1.54 Å, 0 to 1 Sc at 1.94–2.15 Å, 0 to 1 Na at 2.34–2.95 Å
Volume 435.5 Å³ per formula unit, formation energy -1921 kcal/mol

Dy4CoCd
Space group F-43m (No. 216), 96 atoms in the conventional cell
Cell: a = 13.327 Å
Dy ×16 at 0.0970 0.9030 0.0970; neighbours 3 Co at 2.77 Å, 3 Cd at 3.40 Å, 9 Dy at 3.40–3.66 Å
Dy ×24 at 0.2500 0.9388 0.7500; neighbours 2 Co at 2.72 Å, 2 Cd at 3.43 Å, 10 Dy at 3.53–3.57 Å
Dy ×24 at 0.8123 0.0000 0.5000; neighbours 2 Cd at 3.22 Å, 2 Co at 3.40 Å, 10 Dy at 3.40–3.54 Å
Cd ×16 at 0.8299 0.1701 0.3299; neighbours 3 Cd at 3.01 Å, 9 Dy at 3.22–3.43 Å
Co ×16 at 0.3903 0.8903 0.6097; neighbours 9 Dy at 2.72–3.40 Å
Volume 148.0 Å³ per formula unit, formation energy -34 kcal/mol

Na4Y2Si3Ge2S3O24
Space group P1 (No. 1), 114 atoms in the conventional cell
Cell: a = 8.555 Å, b = 8.802 Å, c = 22.942 Å, α = 84.89 °, β = 89.34 °, γ = 63.11 °
Na: neighbours 4 to 9 O at 2.18–3.02 Å
Y: neighbours 6 to 7 O at 2.11–2.74 Å
Si: neighbours 4 O at 1.57–1.72 Å, 0 to 1 Ge at 2.63 Å
Ge: neighbours 4 to 5 O at 1.71–2.01 Å, 0 to 1 Si at 2.63 Å
S: neighbours 4 O at 1.43–1.54 Å
O: neighbours 0 to 1 Si at 1.57–1.72 Å, 0 to 1 Y at 2.11–2.74 Å, 0 to 2 Na at 2.18–3.02 Å, 0 to 1 S at 1.43–1.54 Å, 0 to 1 Ge at 1.71–2.01 Å
Volume 511.3 Å³ per formula unit, formation energy -2135 kcal/mol

Na3ScGe3P6O24
Space group P1 (No. 1), 111 atoms in the conventional cell
Cell: a = 8.301 Å, b = 8.361 Å, c = 21.478 Å, α = 90.04 °, β = 90.03 °, γ = 119.75 °
Na: neighbours 6 to 8 O at 2.18–3.00 Å
Sc: neighbours 6 O at 1.96–2.16 Å
Ge: neighbours 6 O at 1.80–1.92 Å
P: neighbours 4 O at 1.50–1.55 Å
O: neighbours 1 P at 1.50–1.55 Å, 0 to 1 Sc at 1.96–2.16 Å, 0 to 2 Na at 2.18–3.00 Å, 0 to 1 Ge at 1.80–1.92 Å
Volume 431.4 Å³ per formula unit, formation energy -2143 kcal/mol